Crystal structures (calculated, from a machine-learned potential, ±0.05 eV per atom)

### Mn26CAs18O57
Space group P1 (No. 1), 102 atoms in the conventional cell
Cell: a = 8.776 Å, b = 13.335 Å, c = 13.401 Å, α = 60.31 °, β = 89.84 °, γ = 89.25 °
Mn: neighbours 6 O at 1.88–2.50 Å
As: neighbours 3 O at 1.72–1.84 Å
C: neighbours 3 O at 1.28 Å
O: neighbours 0 to 1 As at 1.72–1.84 Å, 2 to 3 Mn at 1.88–2.50 Å, 0 to 1 C at 1.28 Å
Volume 1362.2 Å³ per formula unit, formation energy -184.61 eV per formula unit

### Li7VGeO8
Space group P1 (No. 1), 34 atoms in the conventional cell
Cell: a = 5.218 Å, b = 6.198 Å, c = 10.705 Å, α = 90.32 °, β = 90.25 °, γ = 90.84 °
Li ×1 at 0.3200 0.2325 0.0819; neighbours 4 O at 1.85–1.98 Å
Li ×1 at 0.6833 0.4734 0.1722; neighbours 4 O at 1.90–2.10 Å
Li ×1 at 0.6798 0.9778 0.1723; neighbours 4 O at 1.87–2.11 Å
Li ×1 at 0.1799 0.9819 0.3459; neighbours 4 O at 1.88–2.12 Å
Li ×1 at 0.1867 0.4873 0.3457; neighbours 4 O at 1.88–2.07 Å
Li ×1 at 0.8164 0.7272 0.4334; neighbours 4 O at 1.88–1.98 Å
Li ×1 at 0.1656 0.2549 0.5842; neighbours 4 O at 1.97–2.01 Å
Li ×1 at 0.8108 0.4871 0.6594; neighbours 4 O at 1.84–2.00 Å
Li ×1 at 0.8813 0.9485 0.6565; neighbours 4 O at 1.89–2.02 Å
Li ×1 at 0.9973 0.6450 0.8252; neighbours 4 O at 1.91–2.47 Å
Li ×1 at 0.2056 0.9921 0.8466; neighbours 4 O at 1.84–2.27 Å
Li ×1 at 0.5536 0.1376 0.7132; neighbours 4 O at 1.89–2.47 Å
Li ×1 at 0.3563 0.4645 0.8440; neighbours 4 O at 1.86–2.01 Å
Li ×1 at 0.6354 0.7598 0.9363; neighbours 4 O at 1.92–2.23 Å
V ×1 at 0.1647 0.7293 0.0945; neighbours 4 O at 1.69–1.75 Å
V ×1 at 0.6709 0.2264 0.4224; neighbours 4 O at 1.70–1.75 Å
Ge ×1 at 0.3308 0.7416 0.5945; neighbours 4 O at 1.73–1.78 Å
Ge ×1 at 0.8318 0.2315 0.9248; neighbours 4 O at 1.73–1.79 Å
O ×1 at 0.6899 0.2225 0.0701; neighbours 1 Ge at 1.73 Å, 3 Li at 1.87–1.94 Å
O ×1 at 0.8349 0.7252 0.0931; neighbours 1 V at 1.72 Å, 3 Li at 1.94–1.99 Å
O ×1 at 0.2843 0.5123 0.1700; neighbours 1 V at 1.70 Å, 3 Li at 1.96–2.10 Å
O ×1 at 0.2764 0.9534 0.1694; neighbours 1 V at 1.69 Å, 3 Li at 1.96–2.11 Å
O ×1 at 0.7753 0.0042 0.3457; neighbours 1 V at 1.70 Å, 3 Li at 1.93–2.12 Å
O ×1 at 0.7915 0.4463 0.3476; neighbours 1 V at 1.70 Å, 3 Li at 1.97–2.07 Å
O ×1 at 0.3422 0.2362 0.4221; neighbours 1 V at 1.72 Å, 3 Li at 1.95–1.97 Å
O ×1 at 0.1899 0.7365 0.4474; neighbours 1 Ge at 1.73 Å, 3 Li at 1.88–1.95 Å
O ×1 at 0.7820 0.2185 0.5767; neighbours 1 V at 1.75 Å, 4 Li at 1.88–2.01 Å
O ×1 at 0.6633 0.7282 0.5925; neighbours 1 Ge at 1.74 Å, 3 Li at 1.84–1.89 Å
O ×1 at 0.1891 0.5310 0.6839; neighbours 1 Ge at 1.78 Å, 4 Li at 1.95–2.01 Å
O ×1 at 0.2471 0.9859 0.6718; neighbours 1 Ge at 1.78 Å, 4 Li at 1.88–1.97 Å
O ×1 at 0.7704 0.9916 0.8352; neighbours 1 Ge at 1.79 Å, 5 Li at 1.93–2.47 Å
O ×1 at 0.7123 0.4505 0.8367; neighbours 1 Ge at 1.78 Å, 5 Li at 1.86–2.47 Å
O ×1 at 0.1652 0.2531 0.9263; neighbours 1 Ge at 1.74 Å, 3 Li at 1.84–1.86 Å
O ×1 at 0.2682 0.7339 0.9389; neighbours 1 V at 1.75 Å, 4 Li at 1.92–2.01 Å
Volume 173.1 Å³ per formula unit, formation energy -40.00 eV per formula unit

### Cu13Si2Sb2O28
Space group P-1 (No. 2), 45 atoms in the conventional cell
Cell: a = 5.432 Å, b = 8.221 Å, c = 11.228 Å, α = 86.84 °, β = 79.50 °, γ = 80.10 °
Cu ×2 at 0.9886 0.6193 0.7260; neighbours 4 O at 1.78–1.90 Å
Cu ×2 at 0.6454 0.3688 0.1400; neighbours 5 O at 1.90–2.17 Å
Cu ×2 at 0.3933 0.3544 0.6793; neighbours 4 O at 1.87–1.99 Å
Cu ×2 at 0.2721 0.0074 0.4350; neighbours 6 O at 1.97–2.16 Å
Cu ×2 at 0.2141 0.6518 0.1485; neighbours 5 O at 1.86–2.14 Å
Cu ×1 at 0.0000 0.0000 0.0000; neighbours 6 O at 1.99–2.46 Å
Cu ×2 at 0.4049 0.9997 0.1550; neighbours 6 O at 1.94–2.41 Å
Si ×2 at 0.2233 0.3154 0.0130; neighbours 4 O at 1.60–1.67 Å
Sb ×2 at 0.8280 0.0107 0.2954; neighbours 6 O at 1.95–2.06 Å
O ×2 at 0.6734 0.4145 0.3252; neighbours 3 Cu at 1.80–2.17 Å
O ×2 at 0.2531 0.4685 0.4482; neighbours 1 O at 1.23 Å
O ×2 at 0.9262 0.3535 0.0101; neighbours 1 Si at 1.60 Å, 2 Cu at 1.90–2.07 Å
O ×2 at 0.2878 0.1137 0.0144; neighbours 1 Si at 1.64 Å, 3 Cu at 1.94–2.40 Å
O ×2 at 0.0266 0.1113 0.5726; neighbours 1 Sb at 1.95 Å, 2 Cu at 1.97–2.05 Å
O ×2 at 0.0950 0.8909 0.1634; neighbours 3 Cu at 1.97–2.11 Å, 1 Sb at 2.04 Å
O ×2 at 0.2793 0.3882 0.1400; neighbours 1 Si at 1.67 Å, 3 Cu at 1.90–2.14 Å
O ×2 at 0.9608 0.6010 0.2733; neighbours 3 Cu at 1.78–1.88 Å
O ×2 at 0.4317 0.8792 0.5656; neighbours 2 Cu at 1.99 Å, 1 Sb at 2.04 Å
O ×2 at 0.6761 0.1306 0.1651; neighbours 3 Cu at 1.95–2.46 Å, 1 Sb at 1.95 Å
O ×2 at 0.5850 0.6144 0.1001; neighbours 1 Si at 1.64 Å, 2 Cu at 1.96–2.03 Å
O ×2 at 0.0822 0.1538 0.3024; neighbours 3 Cu at 1.86–2.41 Å, 1 Sb at 1.98 Å
O ×2 at 0.4649 0.1192 0.7025; neighbours 3 Cu at 1.92–2.09 Å, 1 Sb at 2.06 Å
O ×2 at 0.7168 0.3865 0.5715; neighbours 1 O at 1.23 Å, 1 Cu at 1.99 Å
Volume 485.5 Å³ per formula unit, formation energy -44.66 eV per formula unit

### Bi2Ta2O9
Space group Cm (No. 8), 52 atoms in the conventional cell
Cell: a = 5.130 Å, b = 23.546 Å, c = 5.589 Å, β = 90.22 °
Ta ×4 at 0.2650 0.0752 0.0394; neighbours 6 O at 1.84–2.23 Å
Ta ×4 at 0.2626 0.4249 0.5405; neighbours 6 O at 1.83–2.14 Å
Bi ×4 at 0.2419 0.3072 0.9072; neighbours 7 O at 2.26–2.86 Å
Bi ×4 at 0.7374 0.3092 0.4010; neighbours 6 O at 2.03–2.22 Å
O ×4 at 0.6412 0.3434 0.0741; neighbours 1 Ta at 2.03 Å, 2 Bi at 2.05–2.40 Å
O ×4 at 0.5604 0.1033 0.8521; neighbours 2 Ta at 1.96–2.14 Å, 1 Bi at 2.32 Å
O ×2 at 0.8921 0.5000 0.0998; neighbours 2 Ta at 1.92 Å
O ×2 at 0.1295 0.5000 0.5779; neighbours 2 Ta at 1.91 Å
O ×4 at 0.0253 0.2608 0.2440; neighbours 4 Bi at 2.07–2.86 Å
O ×4 at 0.4008 0.3408 0.5582; neighbours 2 Bi at 2.08–2.26 Å, 1 Ta at 2.10 Å
O ×4 at 0.4730 0.4376 0.2822; neighbours 2 Ta at 1.83–2.05 Å
O ×4 at 0.4614 0.1105 0.3634; neighbours 2 Ta at 2.01–2.23 Å, 1 Bi at 2.22 Å
O ×4 at 0.0467 0.0631 0.7829; neighbours 2 Ta at 1.84–2.01 Å
O ×4 at 0.3729 0.2218 0.7173; neighbours 3 Bi at 2.03–2.37 Å
Volume 168.8 Å³ per formula unit, formation energy -27.09 eV per formula unit

### Li4Ni3SbO8
Space group P2/c (No. 13), 32 atoms in the conventional cell
Cell: a = 5.875 Å, b = 5.915 Å, c = 10.130 Å, β = 125.13 °
Li ×2 at 0.5000 0.7421 0.2500; neighbours 6 O at 2.15–2.23 Å
Li ×2 at 0.0000 0.0000 0.5000; neighbours 6 O at 2.08–2.17 Å
Li ×2 at 0.0000 0.5000 0.0000; neighbours 6 O at 2.06–2.29 Å
Li ×2 at 0.5000 0.2473 0.2500; neighbours 6 O at 2.08–2.12 Å
Ni ×2 at 0.5000 0.5000 0.5000; neighbours 6 O at 2.05–2.09 Å
Ni ×2 at 0.5000 0.0000 0.0000; neighbours 6 O at 1.88–2.09 Å
Ni ×2 at 0.0000 0.2473 0.7500; neighbours 6 O at 2.04–2.08 Å
Sb ×2 at 0.0000 0.7461 0.7500; neighbours 6 O at 1.97–1.99 Å
O ×4 at 0.2752 0.2306 0.9950; neighbours 3 Ni at 1.88–2.05 Å, 3 Li at 2.12–2.29 Å
O ×4 at 0.7511 0.9866 0.7379; neighbours 2 Ni at 1.97–2.08 Å, 1 Sb at 1.99 Å, 3 Li at 2.08–2.23 Å
O ×4 at 0.7652 0.4915 0.2510; neighbours 1 Sb at 1.97 Å, 3 Li at 2.06–2.15 Å, 2 Ni at 2.08 Å
O ×4 at 0.2373 0.7498 0.9888; neighbours 1 Sb at 1.98 Å, 3 Li at 2.08–2.16 Å, 2 Ni at 2.09 Å
Volume 144.0 Å³ per formula unit, formation energy -28.09 eV per formula unit

### TmPdSb
Space group F-43m (No. 216), 12 atoms in the conventional cell
Cell: a = 6.594 Å
Tm ×4 at 0.0000 0.0000 0.0000; neighbours 4 Sb at 2.86 Å, 6 Pd at 3.30 Å, 12 Tm at 4.66 Å
Sb ×4 at 0.7500 0.2500 0.7500; neighbours 4 Tm at 2.86 Å, 4 Pd at 2.86 Å
Pd ×4 at 0.5000 0.5000 0.5000; neighbours 4 Sb at 2.86 Å, 6 Tm at 3.30 Å
Volume 71.7 Å³ per formula unit, formation energy -2.47 eV per formula unit

* * *

Crystal structures (±0.05 eV/atom)

YH16C4N9O16
Space group Cm (No. 8), 92 atoms in the conventional cell
Cell: a = 6.617 Å, b = 20.857 Å, c = 6.504 Å, β = 103.21 °
Y ×2 at 0.9918 0.0000 0.0088; neighbours 8 O at 2.32–2.41 Å
H ×4 at 0.8424 0.5949 0.0305; neighbours 1 O at 0.98 Å
H ×4 at 0.8800 0.8867 0.2478; neighbours 1 O at 0.98 Å
H ×4 at 0.6993 0.8920 0.0369; neighbours 1 O at 0.98 Å
H ×4 at 0.9763 0.6811 0.8332; neighbours 1 O at 0.97 Å
H ×4 at 0.9879 0.6134 0.7365; neighbours 1 O at 0.97 Å
H ×4 at 0.8683 0.5642 0.2565; neighbours 1 O at 0.97 Å
H ×4 at 0.0535 0.9643 0.4731; neighbours 1 O at 0.97 Å
H ×4 at 0.9888 0.8279 0.9767; neighbours 1 N at 1.01 Å
C ×4 at 0.9886 0.8738 0.6830; neighbours 1 O at 1.26 Å, 2 N at 1.35 Å
C ×4 at 0.9840 0.7849 0.5318; neighbours 3 N at 1.31–1.44 Å
N ×4 at 0.9862 0.8248 0.8210; neighbours 1 H at 1.01 Å, 1 N at 1.35 Å, 1 C at 1.36 Å
N ×4 at 0.9843 0.7672 0.7252; neighbours 1 C at 1.31 Å, 1 N at 1.35 Å
N ×4 at 0.9851 0.8479 0.4918; neighbours 2 C at 1.34 Å
N ×4 at 0.9878 0.7370 0.3724; neighbours 2 O at 1.22 Å, 1 C at 1.44 Å
N ×2 at 0.0608 0.5000 0.6218; neighbours 3 O at 1.24–1.27 Å
O ×4 at 0.9971 0.9329 0.7263; neighbours 1 C at 1.26 Å, 1 Y at 2.32 Å
O ×4 at 0.9821 0.6807 0.4224; neighbours 1 N at 1.22 Å
O ×4 at 0.9997 0.7558 0.1968; neighbours 1 N at 1.23 Å
O ×4 at 0.0240 0.5520 0.5280; neighbours 1 N at 1.24 Å
O ×4 at 0.7719 0.5702 0.1207; neighbours 2 H at 0.97 Å, 1 Y at 2.34 Å
O ×2 at 0.1341 0.5000 0.8193; neighbours 1 N at 1.27 Å, 1 Y at 2.41 Å
O ×2 at 0.0757 0.0000 0.3848; neighbours 2 H at 0.97 Å, 1 Y at 2.38 Å
O ×4 at 0.8309 0.9103 0.1150; neighbours 2 H at 0.98 Å, 1 Y at 2.33 Å
O ×4 at 0.9787 0.6354 0.8659; neighbours 2 H at 0.97 Å
Volume 436.9 Å³ per formula unit, formation energy -0.785 eV/atom

Eu
Space group P6_3/mmc (No. 194), 4 atoms in the conventional cell
Cell: a = 4.072 Å, c = 13.258 Å
Eu ×2 at 0.0000 0.0000 0.0000; neighbours 12 Eu at 4.06 Å
Eu ×2 at 0.3333 0.6667 0.2500; neighbours 12 Eu at 4.06 Å
Volume 47.6 Å³ per formula unit, formation energy 0.001 eV/atom

Dy4Si2S3O7
Space group I4_1/amd (No. 141), 128 atoms in the conventional cell, origin choice 2
Cell: a = 11.636 Å, c = 13.596 Å
Dy ×16 at 0.6716 0.4216 0.6250; neighbours 6 O at 2.36–2.52 Å, 3 S at 2.82–2.86 Å
Dy ×16 at 0.7639 0.2500 0.4083; neighbours 4 O at 2.28–3.17 Å, 5 S at 2.76–3.33 Å
Si ×16 at 0.1251 0.2500 0.6535; neighbours 4 O at 1.62–1.64 Å
S ×4 at 0.5000 0.7500 0.3750; neighbours 4 Dy at 2.82 Å
S ×4 at 0.0000 0.7500 0.6250; neighbours 4 Dy at 2.78 Å
S ×16 at 0.3527 0.5000 0.0000; neighbours 6 Dy at 2.76–3.33 Å
O ×8 at 0.5000 0.7500 0.6489; neighbours 2 Si at 1.62 Å, 2 Dy at 3.17 Å
O ×16 at 0.7676 0.2500 0.5756; neighbours 1 Si at 1.64 Å, 3 Dy at 2.28–2.38 Å
O ×32 at 0.1412 0.6276 0.2916; neighbours 1 Si at 1.62 Å, 3 Dy at 2.36–2.52 Å
Volume 230.1 Å³ per formula unit, formation energy -3.238 eV/atom

CrC6N12Cl3O9
Space group R-3 (No. 148), 186 atoms in the conventional cell
Cell: a = 17.835 Å, c = 9.960 Å
Cr ×3 at 0.0000 0.0000 0.0000; neighbours 6 O at 1.98 Å
Cr ×3 at 0.3333 0.6667 0.1667; neighbours 6 O at 1.97 Å
C ×18 at 0.6149 0.1694 0.1926; neighbours 1 O at 1.22 Å, 2 N at 1.35 Å
C ×18 at 0.6013 0.1721 0.6892; neighbours 1 O at 1.26 Å, 2 N at 1.26–1.41 Å
N ×18 at 0.5901 0.0935 0.1300; neighbours 1 N at 1.33 Å, 1 C at 1.35 Å
N ×18 at 0.6613 0.1287 0.2043; neighbours 1 N at 1.33 Å, 1 C at 1.35 Å
N ×18 at 0.5810 0.1090 0.6110; neighbours 1 C at 1.26 Å, 1 N at 1.62 Å
N ×18 at 0.6496 0.1334 0.7329; neighbours 1 C at 1.41 Å, 1 O at 1.44 Å, 1 N at 1.62 Å
Cl ×18 at 0.9902 0.3782 0.1564; neighbours 1 O at 1.69 Å
O ×18 at 0.2681 0.5612 0.5556; neighbours 1 C at 1.22 Å, 1 Cr at 1.98 Å
O ×18 at 0.2581 0.5693 0.0479; neighbours 1 C at 1.26 Å, 1 Cr at 1.97 Å
O ×18 at 0.6031 0.0804 0.8470; neighbours 1 N at 1.44 Å, 1 Cl at 1.69 Å
Volume 457.3 Å³ per formula unit, formation energy 0.404 eV/atom

NiSeO5
Space group C2/c (No. 15), 28 atoms in the conventional cell
Cell: a = 6.652 Å, b = 8.105 Å, c = 6.716 Å, β = 114.16 °
Ni ×4 at 0.0000 0.0000 0.5000; neighbours 6 O at 1.83–2.01 Å
Se ×4 at 0.5000 0.8232 0.7500; neighbours 4 O at 1.63–1.65 Å
O ×8 at 0.3129 0.9372 0.5666; neighbours 1 Se at 1.63 Å, 1 Ni at 2.01 Å
O ×8 at 0.6224 0.7076 0.6297; neighbours 1 Se at 1.65 Å, 1 Ni at 1.92 Å
O ×4 at 0.5000 0.4115 0.7500; neighbours 2 Ni at 1.83 Å
Volume 82.6 Å³ per formula unit, formation energy -0.560 eV/atom

SrPrYMnO6
Space group F-43m (No. 216), 40 atoms in the conventional cell
Cell: a = 8.006 Å
Sr ×4 at 0.7500 0.2500 0.2500; neighbours 12 O at 2.83 Å
Pr ×4 at 0.2500 0.7500 0.7500; neighbours 12 O at 2.83 Å
Y ×4 at 0.5000 0.5000 0.5000; neighbours 6 O at 2.14 Å
Mn ×4 at 0.0000 0.0000 0.0000; neighbours 6 O at 1.87 Å
O ×24 at 0.5000 0.2330 0.5000; neighbours 1 Mn at 1.87 Å, 1 Y at 2.14 Å, 2 Pr at 2.83 Å, 2 Sr at 2.83 Å
Volume 128.3 Å³ per formula unit, formation energy -3.070 eV/atom